## Sm polymorphs (calculated, ±0.6 kJ/mol)

a) R-3m, 32.1 Å³ per formula unit, energy above the lowest 0.1 kJ/mol; a = 3.581 Å, c = 26.014 Å
   Sm (0.000, 0.000, 0.000): 12 Sm at 3.56–3.58 Å
   Sm (0.000, 0.000, 0.222): 12 Sm at 3.55–3.58 Å

b) Fm-3m, 32.0 Å³ per formula unit, energy above the lowest 1.0 kJ/mol; a = 5.039 Å
   Sm (0.000, 0.000, 0.000): 12 Sm at 3.56 Å

c) P6_3/mmc, 32.0 Å³ per formula unit, energy above the lowest 0.0 kJ/mol; a = 3.572 Å, c = 11.572 Å
   Sm (0.000, 0.000, 0.000): 12 Sm at 3.55–3.57 Å
   Sm (0.333, 0.667, 0.250): 12 Sm at 3.55–3.57 Å

d) P6_3/mmc, 32.4 Å³ per formula unit, energy above the lowest 0.5 kJ/mol; a = 3.598 Å, c = 5.774 Å
   Sm (0.333, 0.667, 0.250): 12 Sm at 3.56–3.60 Å

## Sm2AsSe polymorphs (±3 kJ/mol)

A) P4/mmm, 102.2 Å³ per formula unit, relative energy 0.5 kJ/mol; a = 4.165 Å, c = 5.891 Å
   Sm (0.500, 0.500, 0.500): 4 Se at 2.95 Å, 2 As at 2.95 Å
   Sm (0.000, 0.000, 0.000): 4 As at 2.95 Å, 2 Se at 2.95 Å
   As (0.500, 0.500, 0.000): 6 Sm at 2.95 Å
   Se (0.000, 0.000, 0.500): 6 Sm at 2.95 Å
B) R-3m, 102.3 Å³ per formula unit, relative energy 0.1 kJ/mol; a = 4.165 Å, c = 20.438 Å
   Sm (0.000, 0.000, 0.253): 3 As at 2.91 Å, 3 Se at 2.98 Å
   As (0.667, 0.333, 0.333): 6 Sm at 2.91 Å
   Se (0.333, 0.667, 0.167): 6 Sm at 2.98 Å
C) I4_1/amd, 102.2 Å³ per formula unit, relative energy 0.0 kJ/mol; a = 5.886 Å, c = 11.796 Å; origin choice 2
   Sm (0.000, 0.250, 0.121): 3 As at 2.91–2.94 Å, 3 Se at 2.94–2.99 Å
   As (0.500, 0.750, 0.375): 6 Sm at 2.91–2.94 Å
   Se (0.000, 0.250, 0.375): 6 Sm at 2.94–2.99 Å

## Sm2CuGa3 polymorphs (±0.9 kcal/mol)

A) Pmm2, 121.7 Å³ per formula unit, energy above the lowest 0.3 kcal/mol; a = 3.664 Å, b = 4.372 Å, c = 7.594 Å
   Sm (0.000, 0.000, 0.004): 2 Cu at 3.09 Å, 10 Ga at 3.12–3.20 Å, 8 Sm at 3.66–4.42 Å
   Sm (0.000, 0.500, 0.497): 8 Ga at 3.06–3.16 Å, 4 Cu at 3.12 Å, 8 Sm at 3.66–4.42 Å
   Ga (0.500, 0.500, 0.836): 3 Ga at 2.57 Å, 6 Sm at 3.12–3.16 Å
   Ga (0.500, 0.500, 0.174): 2 Cu at 2.49 Å, 1 Ga at 2.57 Å, 6 Sm at 3.06–3.13 Å
   Ga (0.500, 0.000, 0.658): 1 Cu at 2.48 Å, 2 Ga at 2.57 Å, 6 Sm at 3.10–3.20 Å
   Cu (0.500, 0.000, 0.331): 3 Ga at 2.48 Å, 6 Sm at 3.09–3.12 Å

B) P3m1, 122.1 Å³ per formula unit, energy above the lowest 0.0 kcal/mol; a = 4.369 Å, c = 7.388 Å
   Sm (0.667, 0.333, 0.735): 3 Cu at 2.96 Å, 9 Ga at 3.01–3.38 Å, 8 Sm at 3.50–4.37 Å
   Sm (0.667, 0.333, 0.261): 9 Ga at 3.00–3.38 Å, 3 Cu at 3.19 Å, 8 Sm at 3.50–4.37 Å
   Ga (0.000, 0.000, 0.481): 3 Cu at 2.54 Å, 6 Sm at 3.00–3.14 Å
   Ga (0.000, 0.000, 0.040): 3 Ga at 2.60 Å, 6 Sm at 3.01–3.38 Å
   Ga (0.333, 0.667, 0.957): 3 Ga at 2.60 Å, 6 Sm at 3.01–3.38 Å
   Cu (0.333, 0.667, 0.526): 3 Ga at 2.54 Å, 6 Sm at 2.96–3.19 Å